## Crystal structures (computed, ±0.7 kcal/mol per atom)

Ru2SeS3
Space group P2_1 (No. 4), 12 atoms in the conventional cell
Cell: a = 5.671 Å, b = 5.672 Å, c = 5.674 Å, β = 90.72 °
Ru ×2 at 0.0070 0.5031 0.2489; neighbours 5 S at 2.34–2.39 Å, 1 Se at 2.41 Å
Ru ×2 at 0.5002 0.9955 0.2414; neighbours 4 S at 2.33–2.37 Å, 2 Se at 2.41 Å
Se ×2 at 0.6170 0.3843 0.3666; neighbours 1 S at 2.27 Å, 3 Ru at 2.41 Å
S ×2 at 0.3848 0.6153 0.1323; neighbours 1 Se at 2.27 Å, 3 Ru at 2.33 Å
S ×2 at 0.8883 0.8885 0.3587; neighbours 1 S at 2.21 Å, 3 Ru at 2.37–2.39 Å
S ×2 at 0.1124 0.1134 0.1367; neighbours 1 S at 2.21 Å, 3 Ru at 2.37 Å
Volume 91.2 Å³ per formula unit, formation energy -89 kcal/mol

---

CaCu2O4
Space group C222_1 (No. 20), 28 atoms in the conventional cell
Cell: a = 3.463 Å, b = 10.076 Å, c = 8.903 Å
Ca ×4 at 0.0000 0.4213 0.7500; neighbours 8 O at 2.23–3.09 Å
Cu ×8 at 0.4310 0.3568 0.0660; neighbours 5 O at 1.84–2.46 Å
O ×8 at 0.1765 0.2351 0.3919; neighbours 3 Cu at 1.84–2.46 Å, 2 Ca at 2.31–3.09 Å
O ×4 at 0.5000 0.4392 0.2500; neighbours 2 Cu at 1.85 Å, 2 Ca at 2.23 Å
O ×4 at 0.6228 0.0000 0.0000; neighbours 2 Cu at 1.89 Å, 2 Ca at 2.40 Å
Volume 77.7 Å³ per formula unit, formation energy -221 kcal/mol

---

K2TeI6
Space group P2_1/c (No. 14), 18 atoms in the conventional cell
Cell: a = 7.850 Å, b = 8.208 Å, c = 13.674 Å, β = 124.68 °
K ×4 at 0.2787 0.4171 0.2526; neighbours 9 I at 3.50–4.46 Å
Te ×2 at 0.0000 0.0000 0.0000; neighbours 6 I at 2.93 Å
I ×4 at 0.1670 0.0048 0.2537; neighbours 1 Te at 2.93 Å, 3 K at 3.50–4.46 Å
I ×4 at 0.3503 0.3020 0.5456; neighbours 1 Te at 2.94 Å, 3 K at 3.50–3.83 Å
I ×4 at 0.7684 0.3012 0.9624; neighbours 1 Te at 2.94 Å, 3 K at 3.59–3.82 Å
Volume 362.2 Å³ per formula unit, formation energy -171 kcal/mol